Mixtures of solids and their lowest-energy products at 0 K (computed)

MgO + Au2O3: no products of lower energy found
4 PbTe + 3 Sm ⟶ 4 Pb + Sm3Te4   -221 ± 10 kcal/mol
Rb2Te + Mg: no products of lower energy found
NdCl3 + Sn: no products of lower energy found
3 MoTe2 + 4 Nd ⟶ 3 Mo + 2 Nd2Te3   -327 ± 11 kcal/mol
2 As2O3 + 3 Np ⟶ 4 As + 3 NpO2   -445 ± 6 kcal/mol

---

Reactions of solids, 0 K

5 MgO + 4 H2O → Mg5H8O9   -20 ± 16 kcal/mol
La2O3 + 3 TiO2 → La2Ti3O9   -34 ± 5 kcal/mol
ReCl4 + 2 AgCl → Ag2ReCl6   -10 ± 1.5 kcal/mol
4 BaO + 3 Lu2O3 → Ba4Lu6O13   23 ± 9 kcal/mol
3 NaCl + 5 PrCl3 → Na3Pr5Cl18   5 ± 4 kcal/mol
WO3 + 3 Ho2O3 → Ho6WO12   -39 ± 7 kcal/mol

---

Relaxed crystal structures (±3 kJ/mol per atom)

MgOsO3
Space group P4mm (No. 99), 5 atoms in the conventional cell
Cell: a = 4.058 Å, c = 3.750 Å
Mg ×1 at 0.0000 0.0000 0.6942; neighbours 4 O at 2.06 Å
Os ×1 at 0.5000 0.5000 0.5475; neighbours 6 O at 1.86–2.04 Å
O ×2 at 0.0000 0.5000 0.6031; neighbours 2 Os at 2.04 Å, 2 Mg at 2.06 Å
O ×1 at 0.5000 0.5000 0.0520; neighbours 2 Os at 1.86–1.89 Å
Volume 61.8 Å³ per formula unit, formation energy -651 kJ/mol
Same arrangement of atoms: MgMoO3, MgWO3

---

Sr2MgOsO6
Space group I4/m (No. 87), 20 atoms in the conventional cell
Cell: a = 5.512 Å, c = 7.931 Å
Sr ×4 at 0.0000 0.5000 0.2500; neighbours 12 O at 2.61–2.96 Å
Mg ×2 at 0.5000 0.5000 0.0000; neighbours 6 O at 2.03–2.04 Å
Os ×2 at 0.0000 0.0000 0.0000; neighbours 6 O at 1.90–1.92 Å
O ×8 at 0.2255 0.2906 0.5000; neighbours 1 Os at 1.90 Å, 1 Mg at 2.03 Å, 4 Sr at 2.61–2.96 Å
O ×4 at 0.0000 0.0000 0.2423; neighbours 1 Os at 1.92 Å, 1 Mg at 2.04 Å, 4 Sr at 2.76 Å
Volume 120.5 Å³ per formula unit, formation energy -2376 kJ/mol
Same arrangement of atoms: Sr2NiReO6, Ba2CaReO6, Sr2ZnWO6, Sr2FeMoO6

---

MgP2O10
Space group P2_1/c (No. 14), 26 atoms in the conventional cell
Cell: a = 5.512 Å, b = 9.173 Å, c = 7.972 Å, β = 127.47 °
Mg ×2 at 0.0000 0.0000 0.0000; neighbours 6 O at 1.96–2.51 Å
P ×4 at 0.3184 0.8318 0.6493; neighbours 4 O at 1.47–1.64 Å
O ×4 at 0.9527 0.3774 0.8364; neighbours 1 O at 1.46 Å, 1 P at 1.62 Å
O ×4 at 0.7412 0.4283 0.0459; neighbours 1 O at 1.42 Å, 1 P at 1.64 Å
O ×4 at 0.3751 0.3792 0.6699; neighbours 1 P at 1.47 Å, 1 Mg at 1.98 Å
O ×4 at 0.0498 0.0318 0.7094; neighbours 2 O at 1.42–1.46 Å, 1 Mg at 2.51 Å
O ×4 at 0.2537 0.6764 0.5952; neighbours 1 P at 1.47 Å, 1 Mg at 1.96 Å
Volume 160.0 Å³ per formula unit, formation energy -1933 kJ/mol

---

Mixtures of solids and their lowest-energy products at 0 K

MgO + Cr: no products of lower energy found
Hg2Br2 + Ba ⟶ 2 Hg + BaBr2   -557 ± 10 kJ/mol
Al2Se3 + 7 Pd ⟶ 2 Pd2Al + 3 PdSe   -223 ± 40 kJ/mol